Relaxed crystal structures (computed, from a machine-learned potential, ±6 kJ/mol per atom)

### UCr3
Space group Fm-3m (No. 225), 16 atoms in the conventional cell
Cell: a = 6.150 Å
U ×4 at 0.5000 0.5000 0.5000
Cr ×8 at 0.2500 0.2500 0.2500
Cr ×4 at 0.0000 0.0000 0.0000
Volume 58.2 Å³ per formula unit, formation energy 132 kJ/mol

---

### Ca2Ni10H
Space group P3m1 (No. 156), 13 atoms in the conventional cell
Cell: a = 4.964 Å, c = 7.912 Å
Ca ×1 at 0.6667 0.3333 0.9995
Ca ×1 at 0.6667 0.3333 0.4984
Ni ×1 at 0.3333 0.6667 0.0125
Ni ×1 at 0.0000 0.0000 0.0032
Ni ×3 at 0.1595 0.8405 0.7454
Ni ×1 at 0.3333 0.6667 0.4981
Ni ×1 at 0.0000 0.0000 0.4974
Ni ×3 at 0.1659 0.8341 0.2523
H ×1 at 0.3333 0.6667 0.8132
Volume 168.8 Å³ per formula unit, formation energy -68 kJ/mol

---

### Hf9W4Fe
Space group P6_3/mmc (No. 194), 28 atoms in the conventional cell
Cell: a = 8.659 Å, c = 8.444 Å
Hf ×12 at 0.2012 0.7988 0.9413
Hf ×6 at 0.5403 0.4597 0.7500
Fe ×2 at 0.3333 0.6667 0.7500
W ×6 at 0.8887 0.1113 0.7500
W ×2 at 0.0000 0.0000 0.0000
Volume 274.1 Å³ per formula unit, formation energy -103 kJ/mol

Relaxed crystal structures (±0.03 eV/atom)

DyTe3O8
Space group P1 (No. 1), 24 atoms in the conventional cell
Cell: a = 5.554 Å, b = 6.940 Å, c = 9.853 Å, α = 73.15 °, β = 74.38 °, γ = 66.73 °
Dy ×1 at 0.5567 0.2551 0.7475; neighbours 8 O at 2.29–2.51 Å
Dy ×1 at 0.4434 0.7449 0.2577; neighbours 8 O at 2.26–2.56 Å
Te ×1 at 0.8660 0.6050 0.8508; neighbours 4 O at 1.88–2.21 Å
Te ×1 at 0.6900 0.0698 0.3593; neighbours 4 O at 1.91–2.09 Å
Te ×1 at 0.9941 0.5069 0.5032; neighbours 6 O at 1.86–1.99 Å
Te ×1 at 0.9884 0.9859 0.0056; neighbours 4 O at 1.88–2.17 Å
Te ×1 at 0.2911 0.9460 0.6498; neighbours 4 O at 1.93–2.20 Å
Te ×1 at 0.1428 0.4236 0.1404; neighbours 4 O at 1.84–2.22 Å
O ×1 at 0.7612 0.2557 0.9209; neighbours 1 Te at 1.89 Å, 1 Dy at 2.29 Å
O ×1 at 0.9818 0.8066 0.4154; neighbours 2 Te at 1.96–1.99 Å, 1 Dy at 2.56 Å
O ×1 at 0.8717 0.8866 0.7973; neighbours 1 Te at 1.88 Å, 1 Dy at 2.46 Å
O ×1 at 0.5729 0.0644 0.5804; neighbours 2 Te at 1.93–2.09 Å, 1 Dy at 2.36 Å
O ×1 at 0.2903 0.0406 0.8214; neighbours 2 Te at 1.98–2.17 Å, 1 Dy at 2.34 Å
O ×1 at 0.3420 0.4355 0.4024; neighbours 1 Te at 1.86 Å, 1 Dy at 2.39 Å
O ×1 at 0.8043 0.5960 0.0830; neighbours 2 Te at 1.92–2.21 Å, 1 Dy at 2.36 Å
O ×1 at 0.8642 0.5087 0.3406; neighbours 2 Te at 1.92–2.22 Å, 1 Dy at 2.46 Å
O ×1 at 0.1288 0.5124 0.6666; neighbours 2 Te at 1.96–2.08 Å, 1 Dy at 2.51 Å
O ×1 at 0.2100 0.4559 0.9128; neighbours 2 Te at 1.95–2.13 Å, 1 Dy at 2.41 Å
O ×1 at 0.6541 0.5715 0.6155; neighbours 1 Te at 1.87 Å, 1 Dy at 2.39 Å
O ×1 at 0.6877 0.9820 0.1848; neighbours 2 Te at 1.99–2.08 Å, 1 Dy at 2.37 Å
O ×1 at 0.4007 0.9638 0.4160; neighbours 2 Te at 1.91–2.20 Å, 1 Dy at 2.38 Å
O ×1 at 0.1582 0.0497 0.1201; neighbours 1 Te at 1.88 Å, 1 Dy at 2.38 Å
O ×1 at 0.0025 0.2083 0.5926; neighbours 2 Te at 1.95–1.99 Å, 1 Dy at 2.49 Å
O ×1 at 0.2971 0.6252 0.1158; neighbours 1 Te at 1.84 Å, 1 Dy at 2.26 Å
Volume 164.3 Å³ per formula unit, formation energy -1.747 eV/atom

Cs3TaO8
Space group I-42m (No. 121), 24 atoms in the conventional cell
Cell: a = 7.352 Å, c = 8.192 Å
Cs ×2 at 0.0000 0.0000 0.5000; neighbours 8 O at 2.95–3.15 Å
Cs ×4 at 0.0000 0.5000 0.7500; neighbours 12 O at 2.94–3.44 Å
Ta ×2 at 0.0000 0.0000 0.0000; neighbours 8 O at 2.00–2.05 Å
O ×8 at 0.8702 0.8702 0.1795; neighbours 1 O at 1.51 Å, 1 Ta at 2.00 Å, 3 Cs at 2.94 Å
O ×8 at 0.6972 0.3028 0.4837; neighbours 1 O at 1.51 Å, 1 Ta at 2.05 Å, 5 Cs at 3.15–3.44 Å
Volume 221.4 Å³ per formula unit, formation energy -1.649 eV/atom

VMoO5
Space group P1 (No. 1), 35 atoms in the conventional cell
Cell: a = 5.484 Å, b = 6.287 Å, c = 13.722 Å, α = 102.51 °, β = 91.57 °, γ = 102.27 °
V ×1 at 0.7681 0.4094 0.0237; neighbours 6 O at 1.62–2.37 Å
V ×1 at 0.3692 0.6041 0.2172; neighbours 6 O at 1.61–2.43 Å
V ×1 at 0.2231 0.4204 0.4054; neighbours 6 O at 1.60–2.44 Å
V ×1 at 0.8337 0.6225 0.6041; neighbours 6 O at 1.61–2.46 Å
V ×1 at 0.4283 0.8196 0.7984; neighbours 6 O at 1.62–2.35 Å
Mo ×1 at 0.0032 0.9853 0.9965; neighbours 6 O at 1.70–2.30 Å
Mo ×1 at 0.6015 0.1956 0.2029; neighbours 6 O at 1.69–2.37 Å
Mo ×1 at 0.9918 0.8277 0.4181; neighbours 6 O at 1.69–2.39 Å
Mo ×1 at 0.5971 0.0369 0.6231; neighbours 6 O at 1.69–2.34 Å
Mo ×1 at 0.1932 0.2452 0.8271; neighbours 6 O at 1.70–2.28 Å
O ×1 at 0.8927 0.7136 0.0106; neighbours 1 Mo at 1.74 Å, 1 V at 1.94 Å
O ×1 at 0.7661 0.1345 0.0724; neighbours 2 Mo at 1.96–2.03 Å, 1 V at 1.98 Å
O ×1 at 0.6181 0.4731 0.1459; neighbours 2 V at 1.89–1.92 Å, 1 Mo at 2.05 Å
O ×1 at 0.2547 0.0789 0.0816; neighbours 2 Mo at 1.70–2.37 Å
O ×1 at 0.4968 0.9131 0.2079; neighbours 1 Mo at 1.76 Å, 1 V at 1.95 Å
O ×1 at 0.1288 0.5363 0.1380; neighbours 2 V at 1.61–2.37 Å
O ×1 at 0.3656 0.3322 0.2738; neighbours 1 Mo at 1.88 Å, 2 V at 2.00–2.02 Å
O ×1 at 0.2286 0.6914 0.3475; neighbours 1 Mo at 1.88 Å, 2 V at 1.98–2.03 Å
O ×1 at 0.8588 0.2803 0.2842; neighbours 1 Mo at 1.69 Å, 1 V at 2.44 Å
O ×1 at 0.0959 0.1103 0.4124; neighbours 1 Mo at 1.77 Å, 1 V at 1.95 Å
O ×1 at 0.7332 0.7429 0.3373; neighbours 1 Mo at 1.69 Å, 1 V at 2.43 Å
O ×1 at 0.9771 0.5555 0.4775; neighbours 2 V at 1.93 Å, 1 Mo at 2.04 Å
O ×1 at 0.8371 0.8978 0.5489; neighbours 2 Mo at 1.93–2.01 Å, 1 V at 2.03 Å
O ×1 at 0.4637 0.4883 0.4837; neighbours 2 V at 1.60–2.46 Å
O ×1 at 0.7072 0.3169 0.6143; neighbours 1 Mo at 1.77 Å, 1 V at 1.94 Å
O ×1 at 0.3430 0.9523 0.5399; neighbours 2 Mo at 1.69–2.39 Å
O ×1 at 0.5838 0.7586 0.6764; neighbours 2 V at 1.90–1.95 Å, 1 Mo at 2.03 Å
O ×1 at 0.4332 0.0972 0.7503; neighbours 2 Mo at 1.97–1.99 Å, 1 V at 1.99 Å
O ×1 at 0.0710 0.6937 0.6854; neighbours 2 V at 1.61–2.35 Å
O ×1 at 0.3048 0.5162 0.8120; neighbours 1 Mo at 1.74 Å, 1 V at 1.94 Å
O ×1 at 0.9434 0.1506 0.7407; neighbours 2 Mo at 1.70–2.34 Å
O ×1 at 0.1683 0.9436 0.8766; neighbours 2 Mo at 1.90–2.13 Å, 1 V at 2.00 Å
O ×1 at 0.0290 0.2884 0.9460; neighbours 2 Mo at 1.88–2.14 Å, 1 V at 1.99 Å
O ×1 at 0.6617 0.8910 0.8825; neighbours 1 V at 1.62 Å, 1 Mo at 2.30 Å
O ×1 at 0.5342 0.3387 0.9397; neighbours 1 V at 1.62 Å, 1 Mo at 2.28 Å
Volume 90.0 Å³ per formula unit, formation energy -2.187 eV/atom